# Crystal structures (calculated, ±1.2 kcal/mol per atom)

### BeIr2Zn
Space group Fm-3m (No. 225), 16 atoms in the conventional cell
Cell: a = 5.809 Å
Be ×4 at 0.5000 0.0000 0.5000; neighbours 8 Ir at 2.52 Å
Zn ×4 at 0.0000 0.5000 0.0000; neighbours 8 Ir at 2.52 Å
Ir ×8 at 0.7500 0.7500 0.2500; neighbours 4 Zn at 2.52 Å, 4 Be at 2.52 Å, 6 Ir at 2.90 Å
Volume 49.0 Å³ per formula unit, formation energy -21 kcal/mol

---

### Ca3Ga5
Space group Cmcm (No. 63), 32 atoms in the conventional cell
Cell: a = 4.434 Å, b = 10.741 Å, c = 14.913 Å
Ca ×4 at 0.0000 0.1306 0.7500; neighbours 9 Ga at 3.13–3.26 Å, 6 Ca at 3.67–3.84 Å
Ca ×8 at 0.5000 0.0878 0.1102; neighbours 11 Ga at 3.11–3.39 Å, 5 Ca at 3.67–4.17 Å
Ga ×4 at 0.5000 0.3391 0.7500; neighbours 2 Ga at 2.65 Å, 7 Ca at 3.13–3.15 Å
Ga ×8 at 0.0000 0.2920 0.4003; neighbours 4 Ga at 2.62–2.76 Å, 6 Ca at 3.12–3.39 Å
Ga ×8 at 0.0000 0.1147 0.5344; neighbours 4 Ga at 2.62–2.76 Å, 6 Ca at 3.11–3.39 Å
Volume 177.6 Å³ per formula unit, formation energy -97 kcal/mol

---

### MgV8O8F8
Space group P-1 (No. 2), 25 atoms in the conventional cell
Cell: a = 4.813 Å, b = 5.630 Å, c = 10.094 Å, α = 94.64 °, β = 90.78 °, γ = 92.07 °
Mg ×1 at 0.0000 0.0000 0.5000; neighbours 2 F at 1.92 Å, 4 O at 2.03–2.05 Å
V ×2 at 0.4824 0.7624 0.7423; neighbours 3 O at 1.93–2.10 Å, 3 F at 2.02–2.05 Å
V ×1 at 0.5000 0.5000 0.0000; neighbours 4 O at 2.01 Å, 2 F at 2.03 Å
V ×1 at 0.5000 0.0000 0.5000; neighbours 4 O at 1.92–1.98 Å, 2 F at 2.09 Å
V ×2 at 0.9818 0.2797 0.7739; neighbours 3 O at 1.80–2.10 Å, 3 F at 2.06–2.26 Å
V ×1 at 0.0000 0.5000 0.5000; neighbours 2 O at 2.03 Å, 4 F at 2.07 Å
V ×1 at 0.0000 0.0000 0.0000; neighbours 4 F at 2.03–2.07 Å, 2 O at 2.09 Å
O ×2 at 0.7866 0.2791 0.9250; neighbours 3 V at 1.80–2.09 Å
O ×2 at 0.7046 0.4962 0.1758; neighbours 3 V at 1.93–2.02 Å
O ×2 at 0.7391 0.2303 0.4226; neighbours 3 V at 1.92–2.03 Å, 1 Mg at 2.03 Å
O ×2 at 0.7435 0.0163 0.6603; neighbours 3 V at 1.98–2.10 Å, 1 Mg at 2.05 Å
F ×2 at 0.7658 0.7489 0.4138; neighbours 1 Mg at 1.92 Å, 3 V at 2.07–2.26 Å
F ×2 at 0.7734 0.5270 0.6745; neighbours 3 V at 2.05–2.08 Å
F ×2 at 0.7726 0.9940 0.1723; neighbours 3 V at 2.02–2.08 Å
F ×2 at 0.7015 0.7712 0.9156; neighbours 3 V at 2.03 Å
Volume 272.4 Å³ per formula unit, formation energy -1542 kcal/mol